## Crystal structure (computed, ±0.05 eV/atom)

FeAg3
Space group Fm-3m (No. 225), 16 atoms in the conventional cell
Cell: a = 6.351 Å
Fe ×4 at 0.0000 0.5000 0.0000; neighbours 14 Ag at 2.75–3.18 Å
Ag ×8 at 0.7500 0.2500 0.2500; neighbours 10 Ag at 2.75–3.18 Å, 4 Fe at 2.75 Å
Ag ×4 at 0.0000 0.0000 0.0000; neighbours 8 Ag at 2.75 Å, 6 Fe at 3.18 Å
Volume 64.0 Å³ per formula unit, formation energy 0.315 eV/atom
Same arrangement of atoms: Ta3Os, Yb3Mn, WCu3, Yb3Pr